A2B2GeO8 (Pbcn), A = Nd, Sm, Eu, Gd and Tb (computed, ±0.03 eV/atom)

| compound | a (Å) | b (Å) | c (Å) | volume per formula unit (Å³) | A–O distance (Å) | formation energy from the elements (eV/atom) |
| --- | --- | --- | --- | --- | --- | --- |
| Nd2B2GeO8 | 13.659 | 4.458 | 9.404 | 143.1 | 2.32 | −3.109 |
| Sm2B2GeO8 | 13.566 | 4.427 | 9.324 | 140.0 | 2.30 | −3.108 |
| Eu2B2GeO8 | 13.518 | 4.414 | 9.296 | 138.7 | 2.29 | −2.973 |
| Gd2B2GeO8 | 13.482 | 4.398 | 9.266 | 137.3 | 2.28 | −3.117 |
| Tb2B2GeO8 | 13.424 | 4.384 | 9.217 | 135.6 | 2.26 | −3.129 |


LiBGeO4 polymorphs (±5 kJ/mol)

A) Fmm2, 70.4 Å³ per formula unit, energy above the lowest 149.2 kJ/mol; a = 5.280 Å, b = 5.437 Å, c = 9.811 Å
   Li (0.000, 0.000, 0.005): 4 O at 1.91–2.12 Å
   Ge (0.000, 0.000, 0.270): 4 O at 1.75–1.77 Å
   B (0.500, 0.000, 0.249): 4 O at 1.47–1.52 Å
   O (0.000, 0.288, 0.350): 1 B at 1.52 Å, 1 Ge at 1.75 Å, 1 Li at 1.91 Å
   O (0.729, 0.000, 0.164): 1 B at 1.47 Å, 1 Ge at 1.77 Å, 1 Li at 2.12 Å
B) I-4, 68.8 Å³ per formula unit, energy above the lowest 0.0 kJ/mol; a = 4.470 Å, c = 6.883 Å
   Li (0.000, 0.500, 0.750): 4 O at 1.97 Å
   Ge (0.000, 0.500, 0.250): 4 O at 1.75 Å
   B (0.500, 0.500, 0.500): 4 O at 1.47 Å
   O (0.329, 0.714, 0.618): 1 B at 1.47 Å, 1 Ge at 1.75 Å, 1 Li at 1.97 Å


Ba3Ge4 polymorphs (±1.1 kcal/mol)

1) P4_2/mnm, 218.5 Å³ per formula unit, relative energy 0.3 kcal/mol; a = 8.533 Å, c = 12.003 Å
   Ba: 8 Ge at 3.23–3.73 Å, 8 to 9 Ba at 3.93–4.55 Å
   Ge: 2 to 3 Ge at 2.56–2.60 Å, 6 Ba at 3.23–3.73 Å

2) Cmmm, 213.8 Å³ per formula unit, relative energy 0.0 kcal/mol; a = 11.698 Å, b = 12.142 Å, c = 12.044 Å
   Ba: 8 Ge at 3.25–3.64 Å, 8 to 9 Ba at 3.78–4.64 Å
   Ge: 2 to 3 Ge at 2.57–2.79 Å, 6 Ba at 3.25–3.64 Å


Crystal structures (±0.05 eV per atom)

### Ba4GeN4
Space group P2_1/c (No. 14), 36 atoms in the conventional cell
Cell: a = 3.969 Å, b = 17.390 Å, c = 11.917 Å, β = 91.73 °
Ba ×4 at 0.1646 0.8635 0.3841
Ba ×4 at 0.2567 0.4562 0.3743
Ba ×4 at 0.2464 0.7640 0.1104
Ba ×4 at 0.2513 0.1449 0.1657
Ge ×4 at 0.3698 0.0469 0.4101
N ×4 at 0.3256 0.1460 0.4424
N ×4 at 0.2717 0.9988 0.2818
N ×4 at 0.2888 0.3022 0.2451
N ×4 at 0.2574 0.8866 0.9766
Volume 205.6 Å³ per formula unit, formation energy -3.24 eV per formula unit

### MgCu3Cr4O12
Space group Im-3 (No. 204), 40 atoms in the conventional cell
Cell: a = 7.172 Å
Mg ×2 at 0.5000 0.5000 0.5000
Cr ×8 at 0.2500 0.2500 0.2500
Cu ×6 at 0.0000 0.0000 0.5000
O ×24 at 0.8244 0.3039 0.0000
Volume 184.5 Å³ per formula unit, formation energy -34.16 eV per formula unit
Same arrangement of atoms: MgCu3V4O12, CaCu3Sb4O12, Cu3CeMn4O12, Cu3YW4O12

### CaCr2P2O9
Space group Pnma (No. 62), 56 atoms in the conventional cell
Cell: a = 14.121 Å, b = 6.326 Å, c = 7.206 Å
Ca ×4 at 0.7810 0.2500 0.8874
Cr ×4 at 0.8767 0.2500 0.3516
Cr ×4 at 0.0000 0.0000 0.0000
P ×4 at 0.9330 0.7500 0.3643
P ×4 at 0.6892 0.2500 0.3893
O ×8 at 0.3726 0.5515 0.6076
O ×4 at 0.4818 0.7500 0.3301
O ×4 at 0.9440 0.2500 0.1255
O ×4 at 0.7524 0.2500 0.2146
O ×8 at 0.3659 0.9399 0.1297
O ×4 at 0.9933 0.2500 0.4884
O ×4 at 0.7366 0.7500 0.0465
Volume 160.9 Å³ per formula unit, formation energy -38.18 eV per formula unit

### NiRh2S4
Space group Fd-3m (No. 227), 56 atoms in the conventional cell, origin choice 2
Cell: a = 9.662 Å
Ni ×8 at 0.6250 0.1250 0.1250
Rh ×16 at 0.5000 0.2500 0.7500
S ×32 at 0.7565 0.9935 0.9935
Volume 112.7 Å³ per formula unit, formation energy -3.69 eV per formula unit
Same arrangement of atoms: ZnV2S4, ZnSb2N4, Na2WO4, MgLa2Se4


Ba2MgGe2
Space group Immm (No. 71), 10 atoms in the conventional cell
Cell: a = 3.761 Å, b = 3.818 Å, c = 21.534 Å
Ba ×4 at 0.5000 0.0000 0.8422
Mg ×2 at 0.0000 0.5000 0.5000
Ge ×4 at 0.5000 0.0000 0.5594
Volume 154.6 Å³ per formula unit, formation energy -1.29 eV per formula unit

---

MgCo3BiO8
Space group C2/m (No. 12), 26 atoms in the conventional cell
Cell: a = 9.695 Å, b = 5.910 Å, c = 6.154 Å, β = 124.96 °
Mg ×2 at 0.5000 0.5000 0.0000
Co ×4 at 0.2500 0.2500 0.5000
Co ×2 at 0.5000 0.0000 0.5000
Bi ×2 at 0.5000 0.0000 0.0000
O ×8 at 0.0109 0.2540 0.2547
O ×4 at 0.2595 0.0000 0.3054
O ×4 at 0.7581 0.0000 0.3070
Volume 144.5 Å³ per formula unit, formation energy -16.88 eV per formula unit

---

BaYCuTe3
Space group Cmcm (No. 63), 24 atoms in the conventional cell
Cell: a = 4.395 Å, b = 14.694 Å, c = 11.267 Å
Ba ×4 at 0.0000 0.2492 0.2500
Y ×4 at 0.0000 0.0000 0.5000
Cu ×4 at 0.0000 0.4672 0.7500
Te ×8 at 0.0000 0.3618 0.9413
Te ×4 at 0.5000 0.4285 0.2500
Volume 181.9 Å³ per formula unit, formation energy -9.12 eV per formula unit

---

AlGe3
Space group Cm (No. 8), 8 atoms in the conventional cell
Cell: a = 5.675 Å, b = 5.172 Å, c = 5.687 Å, β = 119.45 °
Al ×2 at 0.6180 0.5000 0.0333
Ge ×2 at 0.1358 0.0000 0.5387
Ge ×2 at 0.6395 0.0000 0.4573
Ge ×2 at 0.1067 0.5000 0.9707
Volume 72.7 Å³ per formula unit, formation energy 0.82 eV per formula unit


BaGeO3 polymorphs (±7 meV/atom)

a) Pm-3m, 58.7 Å³ per formula unit, relative energy 175 meV/atom
   Ba: 12 O at 2.75 Å
   Ge: 6 O at 1.94 Å
   O: 2 Ge at 1.94 Å, 4 Ba at 2.75 Å
b) P1, 90.2 Å³ per formula unit, relative energy 322 meV/atom
   Ba: 6 to 8 O at 2.40–3.60 Å, 0 to 1 Ge at 3.15 Å
   Ge: 3 to 4 O at 1.69–1.91 Å, 0 to 1 Ge at 2.84 Å, 0 to 1 Ba at 3.15 Å
   O: 0 to 2 Ge at 1.69–1.91 Å, 1 to 4 Ba at 2.40–3.60 Å, 0 to 1 O at 1.50 Å
c) P1, 97.0 Å³ per formula unit, relative energy 325 meV/atom
   Ba: 6 to 8 O at 2.43–3.63 Å
   Ge: 3 to 4 O at 1.67–1.89 Å
   O: 0 to 2 Ge at 1.67–1.89 Å, 1 to 4 Ba at 2.43–3.63 Å
d) P2_12_12_1, 83.7 Å³ per formula unit, relative energy 0 meV/atom
   Ba: 8 O at 2.63–3.25 Å
   Ge: 4 O at 1.71–1.80 Å
   O: 1 to 2 Ge at 1.71–1.80 Å, 2 to 3 Ba at 2.63–3.25 Å


Crystal structures (±5 kJ/mol per atom)

BaRu2Ge2
Space group Fddd (No. 70), 40 atoms in the conventional cell, origin choice 2
Cell: a = 6.304 Å, b = 10.541 Å, c = 12.743 Å
Ba ×8 at 0.3750 0.3750 0.8750; neighbours 10 Ge at 3.40–3.66 Å, 8 Ru at 3.48–3.51 Å, 4 Ba at 4.42 Å
Ge ×16 at 0.3750 0.0522 0.8750; neighbours 4 Ru at 2.39–2.43 Å, 5 Ba at 3.40–3.66 Å
Ru ×16 at 0.8750 0.3750 0.7531; neighbours 4 Ge at 2.39–2.43 Å, 3 Ru at 3.07–3.11 Å, 4 Ba at 3.48–3.51 Å
Volume 105.9 Å³ per formula unit, formation energy -227 kJ/mol

Ba2GeS4
Space group Pnma (No. 62), 28 atoms in the conventional cell
Cell: a = 8.903 Å, b = 6.800 Å, c = 12.256 Å
Ba ×4 at 0.3746 0.2500 0.5802; neighbours 8 S at 3.18–3.50 Å
Ba ×4 at 0.0184 0.2500 0.3291; neighbours 9 S at 3.10–3.54 Å
Ge ×4 at 0.7733 0.2500 0.5753; neighbours 4 S at 2.18–2.21 Å
S ×4 at 0.0178 0.2500 0.5940; neighbours 1 Ge at 2.19 Å, 4 Ba at 3.18–3.54 Å
S ×4 at 0.6870 0.2500 0.4064; neighbours 1 Ge at 2.21 Å, 5 Ba at 3.10–3.50 Å
S ×8 at 0.6742 0.5131 0.6472; neighbours 1 Ge at 2.18 Å, 4 Ba at 3.19–3.32 Å
Volume 185.5 Å³ per formula unit, formation energy -1170 kJ/mol

BaGeS3
Space group P2_1/c (No. 14), 40 atoms in the conventional cell
Cell: a = 15.302 Å, b = 5.711 Å, c = 13.328 Å, β = 115.52 °
Ba ×4 at 0.3648 0.2586 0.8944; neighbours 9 S at 3.10–4.12 Å
Ba ×4 at 0.1359 0.7525 0.5294; neighbours 9 S at 3.11–4.07 Å
Ge ×4 at 0.0748 0.1593 0.7664; neighbours 4 S at 2.16–2.28 Å
Ge ×4 at 0.4247 0.8433 0.6928; neighbours 4 S at 2.16–2.28 Å
S ×4 at 0.1794 0.2441 0.9334; neighbours 1 Ge at 2.16 Å, 3 Ba at 3.10–3.33 Å
S ×4 at 0.0762 0.7612 0.7607; neighbours 2 Ge at 2.26–2.28 Å, 2 Ba at 3.29–3.57 Å
S ×4 at 0.0989 0.2511 0.6224; neighbours 1 Ge at 2.17 Å, 4 Ba at 3.25–4.12 Å
S ×4 at 0.3195 0.7608 0.7555; neighbours 1 Ge at 2.16 Å, 3 Ba at 3.11–3.32 Å
S ×4 at 0.4243 0.2413 0.6849; neighbours 2 Ge at 2.26–2.28 Å, 2 Ba at 3.29–3.58 Å
S ×4 at 0.4000 0.7495 0.5249; neighbours 1 Ge at 2.17 Å, 4 Ba at 3.22–4.07 Å
Volume 131.4 Å³ per formula unit, formation energy -663 kJ/mol


BaGe2O5 polymorphs (±7 meV/atom)

A) Cmce, 96.0 Å³ per formula unit, energy above the lowest 2 meV/atom; a = 5.516 Å, b = 9.811 Å, c = 14.197 Å
   Ba: 12 O at 2.77–3.04 Å
   Ge: 4 to 6 O at 1.72–2.01 Å
   O: 2 Ge at 1.72–2.01 Å, 1 to 3 Ba at 2.77–3.04 Å
B) P2_1/c, 101.1 Å³ per formula unit, energy above the lowest 0 meV/atom; a = 9.491 Å, b = 13.027 Å, c = 13.121 Å, β = 94.1 °
   Ba: 9 to 11 O at 2.46–3.57 Å
   Ge: 4 to 6 O at 1.70–2.13 Å
   O: 1 to 3 Ge at 1.70–2.13 Å, 1 to 3 Ba at 2.46–3.57 Å